Reactions of P2O5 with oxides of the 3d metals (calculated, machine-learned potential, ±0.15 eV)

element: Mn, Co, Ni, Cu, Zn
reaction: MnO + P2O5 = MnP2O6, CoO + P2O5 = CoP2O6, NiO + P2O5 = NiP2O6, CuO + P2O5 = CuP2O6, ZnO + P2O5 = ZnP2O6
reaction energy per formula unit formed (eV): -2.41, -2.18, -2.01, -1.70, -1.99

* * *

Reactions of ZrO2 with oxides of the alkali metals

{"element": "Li", "reaction": "Li2O + 2 ZrO2 = Li2Zr2O5", "reaction energy per formula unit formed (eV)": "0.32", "change in volume (%)": "5.1"}
{"element": "K", "reaction": "K2O + 2 ZrO2 = K2Zr2O5", "reaction energy per formula unit formed (eV)": "-1.61", "change in volume (%)": "1.7"}
{"element": "Rb", "reaction": "Rb2O + 2 ZrO2 = Rb2Zr2O5", "reaction energy per formula unit formed (eV)": "-0.53", "change in volume (%)": "1.8"}

* * *

Reactions of P2O5 with oxides of group 4 (±0.17 eV)

{"element": "Ti", "reaction": "TiO2 + P2O5 ⟶ TiP2O7", "reaction energy per formula unit formed (eV)": "-1.87"}
{"element": "Zr", "reaction": "ZrO2 + P2O5 ⟶ ZrP2O7", "reaction energy per formula unit formed (eV)": "-2.23"}
{"element": "Hf", "reaction": "HfO2 + P2O5 ⟶ HfP2O7", "reaction energy per formula unit formed (eV)": "-2.52"}

* * *

Reactions of Ga2O3 with oxides of group 13 (±1.9 kcal/mol)

element: B, Al, In, Tl
reaction: B2O3 + Ga2O3 ⟶ 2 GaBO3, Al2O3 + Ga2O3 ⟶ 2 AlGaO3, In2O3 + Ga2O3 ⟶ 2 InGaO3, Tl2O3 + Ga2O3 ⟶ 2 TlGaO3
energy per formula unit of product (kcal/mol): −3, 4, 0, 4

* * *

Reactions of Li2O with oxides of the pnictogens (±3 kcal/mol)

| element | reaction | energy per formula unit of product (kcal/mol) |
| --- | --- | --- |
| P | P2O5 + 3 Li2O -> 2 Li3PO4 | -103 |
| As | As2O5 + 3 Li2O -> 2 Li3AsO4 | -83 |
| Sb | Sb2O5 + 3 Li2O -> 2 Li3SbO4 | -54 |

* * *

Reactions of BaO with oxides of group 7 (±8 kJ/mol)

| element | reaction | reaction energy per formula unit formed (kJ/mol) | change in volume (%) |
| --- | --- | --- | --- |
| Mn | MnO2 + BaO -> BaMnO3 | -152 | -8.1 |
| Tc | TcO2 + BaO -> BaTcO3 | -129 | -9.2 |
| Re | ReO2 + BaO -> BaReO3 | -88 | -10.7 |

* * *

Average K voltages between lowest structures, 0 K

composition without K	step	K per unit of it	voltage against K metal (V)	± (V)
W2PO8	W2PO8 to KW8P4O32	0 to 0.25	3.42	0.3
W3PO11	W3PO11 to KW6P2O22	0 to 0.5	3.62	0.2
W7P2O25	W7P2O25 to KW7P2O25	0 to 1	3.72	0.3
Co2S3O12	Co2S3O12 to K2Co2S3O12	0 to 2	5.34	0.14
Fe2S3O12	Fe2S3O12 to K2Fe2S3O12	0 to 2	3.75	0.14
MnH4S2O10	MnH4S2O10 to K2MnH4S2O10	0 to 2	5.00	0.14

* * *

Reactions of B2O3 with oxides of the lanthanides (±0.4 eV)

element	reaction	reaction energy per formula unit formed (eV)	change in volume (%)
La	La2O3 + 4 B2O3 ⟶ La2B8O15	-3.60	-6.0
Ce	Ce2O3 + 4 B2O3 ⟶ Ce2B8O15	-3.22	-5.6
Nd	Nd2O3 + 4 B2O3 ⟶ Nd2B8O15	-2.94	-9.2

* * *

Reactions of Li2O with oxides of group 13 (±0.07 eV)

| element | reaction | energy per formula unit of product (eV) | change in volume (%) |
| --- | --- | --- | --- |
| B | B2O3 + Li2O -> 2 LiBO2 | −0.97 | −6.7 |
| Al | Al2O3 + Li2O -> 2 LiAlO2 | −0.63 | −3.9 |
| Ga | Ga2O3 + Li2O -> 2 LiGaO2 | −0.67 | 12.4 |
| In | In2O3 + Li2O -> 2 LiInO2 | −0.20 | −2.7 |
| Tl | Tl2O3 + Li2O -> 2 LiTlO2 | −0.08 | 5.9 |

* * *

Average Li voltages between lowest structures, 0 K

- Cu9La20O40: step Cu9La20O40 to LiCu9La20O40, Li per unit of it 0 to 1, voltage against Li metal 4.15 V, ± 0.5 V
- FeAsO4: step FeAsO4 to LiFeAsO4, Li per unit of it 0 to 1, voltage against Li metal 3.27 V, ± 0.13 V
- FeBO3: step FeBO3 to LiFeBO3, Li per unit of it 0 to 1, voltage against Li metal 2.41 V, ± 0.13 V
- FeB2O6: step Li3FeB2O6 to Li4FeB2O6, Li per unit of it 3 to 4, voltage against Li metal 1.80 V, ± 0.15 V
- FeCPO7: step Li2FeCPO7 to Li5Fe2C2P2O14, Li per unit of it 2 to 2.5, voltage against Li metal 2.88 V, ± 0.2 V
- FeC2O6: step LiFeC2O6 to Li2FeC2O6, Li per unit of it 1 to 2, voltage against Li metal 2.98 V, ± 0.14 V